# Mixtures of solids and their lowest-energy products at 0 K (computed)

ZrF4 + VF5: no products of lower energy found
MoS2 + 4 Rb -> Mo + 2 Rb2S   -101 ± 6 kcal/mol
Np2O5 + Tc2O7: no products of lower energy found
GdBr3 + Zn: no products of lower energy found
PmI3 + Ce -> Pm + CeI3   -13 ± 2 kcal/mol
3 OsBr4 + 4 Pm -> 3 Os + 4 PmBr3   -718 ± 9 kcal/mol
OsS2 + Nd2S3: no products of lower energy found
ThSe2 + Na2Se: no products of lower energy found


ZrF4 + Cu: no products of lower energy found
PuTe2 + Nd2Te3: no products of lower energy found